Crystal structure (computed, machine-learned potential, ±1.2 kcal/mol per atom)

Pr2FeSn4
Space group Amm2 (No. 38), 14 atoms in the conventional cell
Cell: a = 4.504 Å, b = 4.561 Å, c = 16.827 Å
Pr ×2 at 0.0000 0.0000 0.8984; neighbours 10 Sn at 3.24–3.38 Å, 1 Fe at 3.42 Å, 6 Pr at 4.12–4.56 Å
Pr ×2 at 0.5000 0.5000 0.6038; neighbours 10 Sn at 3.34–3.68 Å, 4 Fe at 3.56 Å, 6 Pr at 4.12–4.56 Å
Fe ×2 at 0.0000 0.0000 0.6954; neighbours 5 Sn at 2.50–2.53 Å, 5 Pr at 3.42–3.56 Å
Sn ×2 at 0.0000 0.5000 0.7601; neighbours 2 Fe at 2.53 Å, 4 Sn at 3.20 Å, 4 Pr at 3.26–3.46 Å
Sn ×2 at 0.5000 0.0000 0.7598; neighbours 2 Fe at 2.50 Å, 4 Sn at 3.20 Å, 4 Pr at 3.24–3.48 Å
Sn ×2 at 0.0000 0.0000 0.5470; neighbours 1 Fe at 2.50 Å, 2 Sn at 2.96 Å, 6 Pr at 3.34–3.38 Å
Sn ×2 at 0.5000 0.5000 0.9325; neighbours 2 Sn at 2.96 Å, 6 Pr at 3.26–3.68 Å
Volume 172.8 Å³ per formula unit, formation energy -101 kcal/mol